## Crystal structures (computed, ±0.03 eV/atom)

### B
Space group P1 (No. 1), 40 atoms in the conventional cell
Cell: a = 3.237 Å, b = 10.199 Å, c = 10.300 Å, α = 119.17 °, β = 98.69 °, γ = 91.74 °
B ×1 at 0.2605 0.2594 0.3337; neighbours 5 B at 1.67–1.89 Å
B ×1 at 0.7475 0.7570 0.6713; neighbours 5 B at 1.68–1.97 Å
B ×1 at 0.7678 0.7499 0.3351; neighbours 5 B at 1.68–1.95 Å
B ×1 at 0.2497 0.2489 0.6670; neighbours 6 B at 1.69–1.89 Å
B ×1 at 0.6604 0.3704 0.4993; neighbours 6 B at 1.72–1.80 Å
B ×1 at 0.9098 0.5860 0.4947; neighbours 6 B at 1.62–1.97 Å
B ×1 at 0.1706 0.8594 0.4869; neighbours 6 B at 1.73–1.82 Å
B ×1 at 0.9155 0.1028 0.5023; neighbours 7 B at 1.61–1.85 Å
B ×1 at 0.1776 0.4367 0.4988; neighbours 6 B at 1.72–1.86 Å
B ×1 at 0.4119 0.6076 0.5022; neighbours 6 B at 1.62–1.86 Å
B ×1 at 0.6847 0.9387 0.5091; neighbours 7 B at 1.76–1.95 Å
B ×1 at 0.4061 0.0868 0.4980; neighbours 7 B at 1.61–1.89 Å
B ×1 at 0.4273 0.4244 0.6628; neighbours 5 B at 1.66–1.89 Å
B ×1 at 0.5760 0.5754 0.3269; neighbours 6 B at 1.69–1.85 Å
B ×1 at 0.5141 0.9130 0.6596; neighbours 6 B at 1.61–1.86 Å
B ×1 at 0.0748 0.0814 0.3324; neighbours 6 B at 1.70–1.89 Å
B ×1 at 0.7331 0.2779 0.6065; neighbours 7 B at 1.72–1.89 Å
B ×1 at 0.1178 0.6559 0.3840; neighbours 6 B at 1.68–1.80 Å
B ×1 at 0.0204 0.9150 0.6680; neighbours 6 B at 1.61–1.94 Å
B ×1 at 0.6211 0.1699 0.3936; neighbours 7 B at 1.72–1.88 Å
B ×1 at 0.5899 0.5730 0.8347; neighbours 5 B at 1.66–1.89 Å
B ×1 at 0.4379 0.4097 0.1624; neighbours 6 B at 1.69–1.87 Å
B ×1 at 0.3841 0.0693 0.8350; neighbours 6 B at 1.76–1.88 Å
B ×1 at 0.9420 0.9144 0.1682; neighbours 6 B at 1.70–1.88 Å
B ×1 at 0.3598 0.6267 0.9991; neighbours 6 B at 1.73–1.80 Å
B ×1 at 0.6038 0.3943 0.9978; neighbours 7 B at 1.61–1.83 Å
B ×1 at 0.8342 0.1242 0.9966; neighbours 6 B at 1.75–1.88 Å
B ×1 at 0.6102 0.9100 0.0060; neighbours 7 B at 1.61–1.90 Å
B ×1 at 0.8439 0.5602 0.9998; neighbours 6 B at 1.73–1.84 Å
B ×1 at 0.1085 0.4081 0.9966; neighbours 7 B at 1.61–1.89 Å
B ×1 at 0.3334 0.0569 0.9993; neighbours 6 B at 1.75–1.81 Å
B ×1 at 0.1010 0.8931 0.9975; neighbours 7 B at 1.61–1.82 Å
B ×1 at 0.7624 0.7353 0.1652; neighbours 5 B at 1.68–1.88 Å
B ×1 at 0.2647 0.2452 0.8299; neighbours 6 B at 1.69–1.87 Å
B ×1 at 0.2583 0.2324 0.1602; neighbours 5 B at 1.67–1.87 Å
B ×1 at 0.7637 0.7498 0.8317; neighbours 6 B at 1.68–1.90 Å
B ×1 at 0.2800 0.7182 0.8917; neighbours 7 B at 1.72–1.91 Å
B ×1 at 0.8930 0.3219 0.0998; neighbours 7 B at 1.74–1.87 Å
B ×1 at 0.7868 0.2161 0.8885; neighbours 7 B at 1.76–1.89 Å
B ×1 at 0.3957 0.8248 0.1080; neighbours 7 B at 1.72–1.91 Å
Volume 7.3 Å³ per formula unit, formation energy 0.228 eV/atom

### NiMn3O8
Space group P4_332 (No. 212), 48 atoms in the conventional cell
Cell: a = 7.967 Å
Mn ×12 at 0.1273 0.1227 0.6250; neighbours 6 O at 1.90 Å
Ni ×4 at 0.1250 0.8750 0.3750; neighbours 6 O at 1.87 Å
O ×24 at 0.1148 0.1097 0.3871; neighbours 1 Ni at 1.87 Å, 2 Mn at 1.90 Å
O ×8 at 0.1111 0.6111 0.8889; neighbours 3 Mn at 1.90 Å
Volume 126.4 Å³ per formula unit, formation energy -1.506 eV/atom
Same arrangement of atoms: Mn3SnO8

### LiGaSi2O6
Space group C2/c (No. 15), 40 atoms in the conventional cell
Cell: a = 9.512 Å, b = 8.552 Å, c = 5.253 Å, β = 110.30 °
Li ×4 at 0.5000 0.2421 0.7500; neighbours 4 O at 2.03–2.14 Å
Ga ×4 at 0.5000 0.5983 0.7500; neighbours 6 O at 1.89–2.08 Å
Si ×8 at 0.2974 0.9088 0.7621; neighbours 4 O at 1.59–1.64 Å
O ×8 at 0.6425 0.9969 0.9528; neighbours 2 Si at 1.62 Å
O ×8 at 0.1137 0.0837 0.1444; neighbours 1 Si at 1.64 Å, 2 Ga at 1.98–2.08 Å, 1 Li at 2.03 Å
O ×8 at 0.6336 0.2622 0.1711; neighbours 1 Si at 1.59 Å, 1 Ga at 1.89 Å, 1 Li at 2.14 Å
Volume 100.2 Å³ per formula unit, formation energy -2.873 eV/atom

### AlSCl7
Space group Pc (No. 7), 18 atoms in the conventional cell
Cell: a = 6.259 Å, b = 6.246 Å, c = 12.820 Å, β = 101.88 °
Al ×2 at 0.4502 0.5107 0.8576; neighbours 4 Cl at 2.12–2.14 Å
S ×2 at 0.1214 0.9345 0.6887; neighbours 3 Cl at 1.98 Å
Cl ×2 at 0.9533 0.2763 0.0891; neighbours 1 S at 1.98 Å
Cl ×2 at 0.2156 0.8627 0.0882; neighbours 1 S at 1.98 Å
Cl ×2 at 0.6638 0.6588 0.9879; neighbours 1 Al at 2.12 Å
Cl ×2 at 0.8862 0.0919 0.7383; neighbours 1 S at 1.98 Å
Cl ×2 at 0.4854 0.8303 0.3658; neighbours 1 Al at 2.14 Å
Cl ×2 at 0.1193 0.5895 0.8633; neighbours 1 Al at 2.14 Å
Cl ×2 at 0.5133 0.3785 0.2090; neighbours 1 Al at 2.14 Å
Volume 245.2 Å³ per formula unit, formation energy -1.003 eV/atom

## Crystal structures (±1.2 kcal/mol per atom)

Nd3Ru4Ge13
Space group Pm-3n (No. 223), 40 atoms in the conventional cell
Cell: a = 9.013 Å
Nd ×6 at 0.5000 0.0000 0.2500
Ge ×2 at 0.0000 0.0000 0.0000
Ge ×24 at 0.2965 0.8532 0.0000
Ru ×8 at 0.2500 0.7500 0.2500
Volume 366.1 Å³ per formula unit, formation energy -221 kcal/mol

Mn23As16
Space group P1 (No. 1), 39 atoms in the conventional cell
Cell: a = 6.994 Å, b = 7.448 Å, c = 13.220 Å, α = 98.09 °, β = 97.44 °, γ = 105.46 °
Mn ×1 at 0.1349 0.9329 0.5959
Mn ×1 at 0.1325 0.4326 0.5995
Mn ×1 at 0.8739 0.0691 0.4046
Mn ×1 at 0.8736 0.5699 0.4043
Mn ×1 at 0.1459 0.2208 0.7712
Mn ×1 at 0.1468 0.7382 0.7719
Mn ×1 at 0.8494 0.7695 0.2277
Mn ×1 at 0.8493 0.2691 0.2276
Mn ×1 at 0.7871 0.8739 0.7159
Mn ×1 at 0.7925 0.3788 0.7176
Mn ×1 at 0.2134 0.1251 0.2835
Mn ×1 at 0.2122 0.6229 0.2831
Mn ×1 at 0.4988 0.0024 0.5100
Mn ×1 at 0.5026 0.5020 0.5068
Mn ×1 at 0.5665 0.3827 0.8989
Mn ×1 at 0.5652 0.8503 0.8995
Mn ×1 at 0.4230 0.6265 0.0837
Mn ×1 at 0.4287 0.1297 0.0901
Mn ×1 at 0.9988 0.5024 0.9983
Mn ×1 at 0.0004 0.9966 0.9976
Mn ×1 at 0.4834 0.0588 0.7522
Mn ×1 at 0.5220 0.4437 0.2477
Mn ×1 at 0.5223 0.9412 0.2480
As ×1 at 0.1284 0.8832 0.4042
As ×1 at 0.1281 0.3833 0.4056
As ×1 at 0.8784 0.1172 0.5964
As ×1 at 0.8775 0.6196 0.5966
As ×1 at 0.5960 0.7429 0.3736
As ×1 at 0.5963 0.2418 0.3730
As ×1 at 0.4072 0.2690 0.6413
As ×1 at 0.4056 0.7549 0.6408
As ×1 at 0.8229 0.1693 0.8612
As ×1 at 0.8298 0.6747 0.8618
As ×1 at 0.1765 0.8290 0.1379
As ×1 at 0.1750 0.3275 0.1365
As ×1 at 0.3078 0.0528 0.8986
As ×1 at 0.2874 0.5435 0.8894
As ×1 at 0.6957 0.9470 0.0969
As ×1 at 0.6958 0.4493 0.0966
Volume 647.0 Å³ per formula unit, formation energy -267 kcal/mol

Rb4MgMo2S4O4
Space group P1 (No. 1), 15 atoms in the conventional cell
Cell: a = 6.578 Å, b = 6.726 Å, c = 10.124 Å, α = 87.65 °, β = 75.04 °, γ = 62.84 °
Rb ×1 at 0.7869 0.8424 0.7050
Rb ×1 at 0.3276 0.5164 0.9089
Rb ×1 at 0.2974 0.1143 0.3318
Rb ×1 at 0.7604 0.3543 0.1184
Mg ×1 at 0.7298 0.2731 0.4928
Mo ×1 at 0.0466 0.2542 0.7225
Mo ×1 at 0.9520 0.7630 0.2677
S ×1 at 0.2430 0.0265 0.8652
S ×1 at 0.3128 0.3801 0.6027
S ×1 at 0.7827 0.8374 0.0914
S ×1 at 0.7252 0.6254 0.4195
O ×1 at 0.9658 0.1354 0.5988
O ×1 at 0.8036 0.4688 0.8370
O ×1 at 0.8800 0.0394 0.3410
O ×1 at 0.2405 0.5451 0.2041
Volume 383.5 Å³ per formula unit, formation energy -540 kcal/mol